## Relaxed crystal structures (computed, machine-learned potential, ±5 kJ/mol per atom)

### SmCu6In6
Space group Immm (No. 71), 26 atoms in the conventional cell
Cell: a = 5.378 Å, b = 9.076 Å, c = 9.182 Å
Sm ×2 at 0.0000 0.5000 0.0000
In ×4 at 0.5000 0.6614 0.5000
In ×4 at 0.0000 0.5000 0.6565
In ×4 at 0.5000 0.5000 0.1851
Cu ×8 at 0.7500 0.2500 0.2500
Cu ×4 at 0.0000 0.2351 0.5000
Volume 224.1 Å³ per formula unit, formation energy -338 kJ/mol

---

### Li4Cu3CrO8
Space group R-3m (No. 166), 48 atoms in the conventional cell
Cell: a = 5.762 Å, c = 14.199 Å
Li ×3 at 0.6667 0.3333 0.8333
Li ×9 at 0.1667 0.8333 0.8333
Cr ×3 at 0.0000 0.0000 0.0000
Cu ×9 at 0.8333 0.1667 0.6667
O ×6 at 0.3333 0.6667 0.9241
O ×18 at 0.8376 0.1624 0.9240
Volume 136.1 Å³ per formula unit, formation energy -2325 kJ/mol

---

### Sc3TaP2S4O24
Space group P1 (No. 1), 102 atoms in the conventional cell
Cell: a = 8.684 Å, b = 8.692 Å, c = 22.394 Å, α = 89.84 °, β = 89.88 °, γ = 60.12 °
Sc: neighbours 6 O at 1.98–2.14 Å
Ta: neighbours 6 O at 1.85–2.06 Å
P: neighbours 4 O at 1.48–1.62 Å
S: neighbours 4 O at 1.44–1.52 Å
O: neighbours 0 to 1 S at 1.44–1.52 Å, 0 to 1 Sc at 1.98–2.14 Å, 0 to 1 P at 1.48–1.62 Å, 0 to 1 Ta at 1.85–2.06 Å
Volume 488.5 Å³ per formula unit, formation energy -8230 kJ/mol

---

### La4Mn3Sb8
Space group P-4m2 (No. 115), 15 atoms in the conventional cell
Cell: a = 4.343 Å, c = 21.680 Å
La ×2 at 0.5000 0.0000 0.3626
La ×2 at 0.5000 0.0000 0.8719
Mn ×1 at 0.5000 0.5000 0.5000
Mn ×1 at 0.0000 0.0000 0.0000
Mn ×1 at 0.0000 0.0000 0.5000
Sb ×2 at 0.5000 0.5000 0.2471
Sb ×2 at 0.0000 0.0000 0.2469
Sb ×2 at 0.5000 0.0000 0.0763
Sb ×2 at 0.5000 0.0000 0.5805
Volume 408.9 Å³ per formula unit, formation energy -1269 kJ/mol

---

### Na5LiMn2C2P2O14
Space group P1 (No. 1), 52 atoms in the conventional cell
Cell: a = 6.686 Å, b = 8.812 Å, c = 10.165 Å, α = 89.96 °, β = 89.97 °, γ = 86.51 °
Na ×1 at 0.7509 0.9204 0.1235
Na ×1 at 0.7222 0.9190 0.6183
Na ×1 at 0.9851 0.7450 0.3825
Na ×1 at 0.4859 0.7418 0.3760
Na ×1 at 0.9820 0.7442 0.8698
Na ×1 at 0.4897 0.7420 0.8781
Na ×1 at 0.5172 0.2550 0.1315
Na ×1 at 0.5110 0.2574 0.6120
Na ×1 at 0.0183 0.2491 0.6239
Na ×1 at 0.2709 0.0845 0.8848
Li ×1 at 0.0479 0.2879 0.1049
Li ×1 at 0.1993 0.0707 0.3618
Mn ×1 at 0.2388 0.6429 0.1131
Mn ×1 at 0.2395 0.6338 0.6116
Mn ×1 at 0.7774 0.3546 0.3835
Mn ×1 at 0.7616 0.3587 0.8927
P ×1 at 0.7527 0.5860 0.1524
P ×1 at 0.7442 0.5860 0.6462
P ×1 at 0.2592 0.4029 0.3476
P ×1 at 0.2577 0.4124 0.8574
C ×1 at 0.2296 0.9508 0.1355
C ×1 at 0.2471 0.9446 0.6300
C ×1 at 0.7554 0.0568 0.3694
C ×1 at 0.7512 0.0611 0.8666
O ×1 at 0.7170 0.9166 0.3609
O ×1 at 0.7155 0.9206 0.8530
O ×1 at 0.2332 0.8850 0.0227
O ×1 at 0.2221 0.9033 0.5100
O ×1 at 0.2148 0.8691 0.2401
O ×1 at 0.2301 0.8474 0.7244
O ×1 at 0.9216 0.6830 0.1036
O ×1 at 0.5541 0.6719 0.1137
O ×1 at 0.9213 0.6803 0.6072
O ×1 at 0.5521 0.6781 0.6038
O ×1 at 0.7625 0.5729 0.3035
O ×1 at 0.2424 0.5618 0.4109
O ×1 at 0.7440 0.5686 0.7977
O ×1 at 0.2466 0.5745 0.9126
O ×1 at 0.7735 0.4239 0.0957
O ×1 at 0.2319 0.4243 0.1970
O ×1 at 0.7591 0.4275 0.5844
O ×1 at 0.2506 0.4231 0.7058
O ×1 at 0.4624 0.3207 0.3754
O ×1 at 0.0975 0.2998 0.3984
O ×1 at 0.4488 0.3212 0.9007
O ×1 at 0.0819 0.3222 0.9069
O ×1 at 0.7808 0.1359 0.2650
O ×1 at 0.7740 0.1457 0.7649
O ×1 at 0.7724 0.1203 0.4825
O ×1 at 0.7633 0.1198 0.9815
O ×1 at 0.2418 0.0950 0.1466
O ×1 at 0.2902 0.0801 0.6576
Volume 298.9 Å³ per formula unit, formation energy -5751 kJ/mol

---

### Mg5ZnN4
Space group Pmmn (No. 59), 20 atoms in the conventional cell, origin choice 2
Cell: a = 6.707 Å, b = 7.048 Å, c = 5.128 Å
Mg ×8 at 0.5022 0.0498 0.2511
Mg ×2 at 0.7500 0.2500 0.7776
Zn ×2 at 0.2500 0.2500 0.7744
N ×4 at 0.9987 0.2500 0.5480
N ×4 at 0.7500 0.0018 0.9980
Volume 121.2 Å³ per formula unit, formation energy -662 kJ/mol

---

### SrCr2As2
Space group I4/mmm (No. 139), 10 atoms in the conventional cell
Cell: a = 3.953 Å, c = 12.727 Å
Sr ×2 at 0.0000 0.0000 0.0000
Cr ×4 at 0.0000 0.5000 0.2500
As ×4 at 0.0000 0.0000 0.3676
Volume 99.4 Å³ per formula unit, formation energy -280 kJ/mol

---

### Ba2Cr7O14
Space group R-3m (No. 166), 69 atoms in the conventional cell
Cell: a = 5.749 Å, c = 27.445 Å
Ba ×6 at 0.6667 0.3333 0.0434
Cr ×6 at 0.6667 0.3333 0.2715
Cr ×6 at 0.3333 0.6667 0.2392
Cr ×9 at 0.8333 0.1667 0.1667
O ×6 at 0.6667 0.3333 0.2046
O ×18 at 0.6786 0.8393 0.2060
O ×18 at 0.6589 0.8294 0.0475
Volume 261.8 Å³ per formula unit, formation energy -5402 kJ/mol


## Relaxed crystal structures (±0.05 eV per atom)

Cd5TeS4
Space group P3m1 (No. 156), 20 atoms in the conventional cell
Cell: a = 4.211 Å, c = 34.358 Å
Cd ×1 at 0.3333 0.6667 0.8891; neighbours 4 S at 2.53 Å
Cd ×1 at 0.3333 0.6667 0.6978; neighbours 4 S at 2.53–2.55 Å
Cd ×1 at 0.3333 0.6667 0.5064; neighbours 4 S at 2.53–2.55 Å
Cd ×1 at 0.3333 0.6667 0.3153; neighbours 1 S at 2.51 Å, 3 Te at 2.72 Å
Cd ×1 at 0.3333 0.6667 0.1025; neighbours 1 S at 2.51 Å, 3 Te at 2.73 Å
Cd ×1 at 0.6667 0.3333 0.9851; neighbours 3 S at 2.55 Å, 1 Te at 2.80 Å
Cd ×1 at 0.6667 0.3333 0.7935; neighbours 4 S at 2.53 Å
Cd ×1 at 0.6667 0.3333 0.6021; neighbours 4 S at 2.53–2.55 Å
Cd ×1 at 0.6667 0.3333 0.4106; neighbours 4 S at 2.53–2.55 Å
Cd ×1 at 0.6667 0.3333 0.1980; neighbours 3 S at 2.55 Å, 1 Te at 2.80 Å
Te ×1 at 0.6667 0.3333 0.2795; neighbours 4 Cd at 2.72–2.80 Å
Te ×1 at 0.6667 0.3333 0.0667; neighbours 4 Cd at 2.73–2.80 Å
S ×1 at 0.3333 0.6667 0.9629; neighbours 4 Cd at 2.53 Å
S ×1 at 0.3333 0.6667 0.7714; neighbours 4 Cd at 2.53–2.55 Å
S ×1 at 0.3333 0.6667 0.5800; neighbours 4 Cd at 2.53–2.55 Å
S ×1 at 0.3333 0.6667 0.3884; neighbours 4 Cd at 2.51–2.55 Å
S ×1 at 0.3333 0.6667 0.1757; neighbours 4 Cd at 2.51–2.55 Å
S ×1 at 0.6667 0.3333 0.8671; neighbours 4 Cd at 2.53 Å
S ×1 at 0.6667 0.3333 0.6757; neighbours 4 Cd at 2.53–2.55 Å
S ×1 at 0.6667 0.3333 0.4842; neighbours 4 Cd at 2.53–2.55 Å
Volume 263.8 Å³ per formula unit, formation energy -7.17 eV per formula unit

---

Li12Mn11FeP12O48
Space group Pm (No. 6), 84 atoms in the conventional cell
Cell: a = 4.702 Å, b = 18.172 Å, c = 10.372 Å, β = 90.02 °
Li ×2 at 1.0000 0.9165 0.9999; neighbours 6 O at 2.08–2.21 Å
Li ×2 at 0.9992 0.2505 0.9997; neighbours 6 O at 2.08–2.21 Å
Li ×2 at 0.0033 0.5827 0.0027; neighbours 6 O at 2.07–2.23 Å
Li ×2 at 0.4999 0.0835 0.4997; neighbours 6 O at 2.08–2.21 Å
Li ×2 at 0.4993 0.2511 0.4996; neighbours 6 O at 2.08–2.21 Å
Li ×2 at 0.4993 0.4177 0.4992; neighbours 6 O at 2.08–2.19 Å
Mn ×1 at 0.9706 0.0000 0.7193; neighbours 6 O at 2.12–2.26 Å
Mn ×2 at 0.9722 0.6663 0.7196; neighbours 6 O at 2.11–2.26 Å
Mn ×2 at 0.5278 0.6661 0.2197; neighbours 6 O at 2.11–2.28 Å
Mn ×1 at 0.5287 0.0000 0.2195; neighbours 6 O at 2.12–2.26 Å
Mn ×2 at 0.4711 0.1669 0.7801; neighbours 6 O at 2.12–2.26 Å
Mn ×1 at 0.4761 0.5000 0.7811; neighbours 6 O at 2.12–2.25 Å
Mn ×2 at 0.0289 0.1671 0.2801; neighbours 6 O at 2.12–2.26 Å
Fe ×1 at 0.0318 0.5000 0.2816; neighbours 6 O at 2.06–2.23 Å
P ×2 at 0.9087 0.1671 0.5906; neighbours 4 O at 1.52–1.55 Å
P ×1 at 0.9119 0.5000 0.5901; neighbours 4 O at 1.52–1.55 Å
P ×2 at 0.5906 0.1669 0.0909; neighbours 4 O at 1.52–1.55 Å
P ×1 at 0.5940 0.5000 0.0948; neighbours 4 O at 1.52–1.55 Å
P ×1 at 0.4089 0.0000 0.9086; neighbours 4 O at 1.52–1.55 Å
P ×2 at 0.4101 0.6663 0.9089; neighbours 4 O at 1.52–1.55 Å
P ×1 at 0.0908 0.0000 0.4088; neighbours 4 O at 1.52–1.55 Å
P ×2 at 0.0870 0.6655 0.4083; neighbours 4 O at 1.52–1.55 Å
O ×2 at 0.7857 0.1672 0.4533; neighbours 1 P at 1.54 Å, 2 Li at 2.08 Å, 1 Mn at 2.13 Å
O ×1 at 0.7901 0.5000 0.4525; neighbours 1 P at 1.54 Å, 2 Li at 2.08 Å, 1 Fe at 2.11 Å
O ×2 at 0.7757 0.2343 0.6605; neighbours 1 P at 1.55 Å, 2 Mn at 2.12–2.26 Å, 1 Li at 2.14 Å
O ×2 at 0.7759 0.0998 0.6603; neighbours 1 P at 1.55 Å, 2 Mn at 2.12–2.25 Å, 1 Li at 2.13 Å
O ×2 at 0.7774 0.5671 0.6600; neighbours 1 P at 1.55 Å, 2 Mn at 2.11–2.25 Å, 1 Li at 2.14 Å
O ×1 at 0.7677 0.0000 0.4051; neighbours 1 P at 1.52 Å, 2 Li at 2.20 Å, 1 Mn at 2.23 Å
O ×2 at 0.7640 0.6662 0.4055; neighbours 1 P at 1.52 Å, 2 Li at 2.18 Å, 1 Mn at 2.22 Å
O ×1 at 0.7319 0.0000 0.9048; neighbours 1 P at 1.52 Å, 2 Li at 2.21 Å, 1 Mn at 2.23 Å
O ×2 at 0.7330 0.3335 0.9052; neighbours 1 P at 1.52 Å, 2 Li at 2.19–2.23 Å, 1 Mn at 2.23 Å
O ×2 at 0.7234 0.2342 0.1608; neighbours 1 P at 1.55 Å, 2 Mn at 2.12–2.25 Å, 1 Li at 2.14 Å
O ×2 at 0.7239 0.0996 0.1607; neighbours 1 P at 1.55 Å, 2 Mn at 2.12–2.26 Å, 1 Li at 2.13 Å
O ×2 at 0.7298 0.5672 0.1639; neighbours 1 P at 1.55 Å, 1 Mn at 2.11 Å, 1 Li at 2.13 Å, 1 Fe at 2.23 Å
O ×2 at 0.7135 0.1669 0.9537; neighbours 1 P at 1.54 Å, 2 Li at 2.08 Å, 1 Mn at 2.13 Å
O ×1 at 0.7139 0.5000 0.9568; neighbours 1 P at 1.54 Å, 2 Li at 2.08 Å, 1 Mn at 2.14 Å
O ×1 at 0.2861 0.0000 0.0459; neighbours 1 P at 1.54 Å, 2 Li at 2.08 Å, 1 Mn at 2.13 Å
O ×2 at 0.2872 0.6662 0.0462; neighbours 1 P at 1.54 Å, 2 Li at 2.07–2.09 Å, 1 Mn at 2.13 Å
O ×2 at 0.2757 0.0673 0.8389; neighbours 1 P at 1.55 Å, 2 Mn at 2.12–2.26 Å, 1 Li at 2.14 Å
O ×2 at 0.2763 0.7335 0.8391; neighbours 1 P at 1.55 Å, 2 Mn at 2.12–2.25 Å, 1 Li at 2.14 Å
O ×2 at 0.2772 0.4010 0.8392; neighbours 1 P at 1.55 Å, 2 Mn at 2.12–2.26 Å, 1 Li at 2.15 Å
O ×2 at 0.2675 0.1669 0.0948; neighbours 1 P at 1.52 Å, 2 Li at 2.20 Å, 1 Mn at 2.23 Å
O ×1 at 0.2707 0.5000 0.0991; neighbours 1 P at 1.52 Å, 2 Li at 2.20 Å, 1 Fe at 2.20 Å
O ×2 at 0.2318 0.1672 0.5944; neighbours 1 P at 1.52 Å, 2 Li at 2.21 Å, 1 Mn at 2.23 Å
O ×1 at 0.2348 0.5000 0.5948; neighbours 1 P at 1.52 Å, 2 Li at 2.18 Å, 1 Mn at 2.24 Å
O ×2 at 0.2237 0.0673 0.3391; neighbours 1 P at 1.55 Å, 2 Mn at 2.12–2.26 Å, 1 Li at 2.13 Å
O ×2 at 0.2211 0.7324 0.3379; neighbours 1 P at 1.55 Å, 2 Mn at 2.12–2.24 Å, 1 Li at 2.15 Å
O ×2 at 0.2168 0.4022 0.3380; neighbours 1 P at 1.55 Å, 1 Fe at 2.06 Å, 1 Li at 2.15 Å, 1 Mn at 2.28 Å
O ×1 at 0.2139 0.0000 0.5461; neighbours 1 P at 1.54 Å, 2 Li at 2.08 Å, 1 Mn at 2.13 Å
O ×2 at 0.2124 0.6656 0.5450; neighbours 1 P at 1.54 Å, 2 Li at 2.08 Å, 1 Mn at 2.13 Å
Volume 886.2 Å³ per formula unit, formation energy -216.28 eV per formula unit

---

LaNiIn4
Space group Cmcm (No. 63), 24 atoms in the conventional cell
Cell: a = 4.449 Å, b = 16.822 Å, c = 7.135 Å
La ×4 at 0.5000 0.6167 0.7500; neighbours 13 In at 3.24–3.63 Å, 4 Ni at 3.46–4.01 Å, 2 La at 4.45 Å
In ×4 at 0.5000 0.0000 0.0000; neighbours 6 In at 3.12–3.20 Å, 4 La at 3.46 Å
In ×4 at 0.0000 0.9241 0.7500; neighbours 1 Ni at 2.52 Å, 8 In at 3.12–3.26 Å, 3 La at 3.24–3.63 Å
In ×8 at 0.5000 0.8110 0.9511; neighbours 3 Ni at 2.57–2.72 Å, 6 In at 2.87–3.26 Å, 3 La at 3.31–3.57 Å
Ni ×4 at 0.0000 0.7741 0.7500; neighbours 7 In at 2.52–2.72 Å, 4 La at 3.46–4.01 Å
Volume 133.5 Å³ per formula unit, formation energy -3.11 eV per formula unit